Crystal structures (computed, ±1.2 kcal/mol per atom)

Gd2MoSe3O12
Space group P-1 (No. 2), 36 atoms in the conventional cell
Cell: a = 6.521 Å, b = 7.085 Å, c = 10.824 Å, α = 85.26 °, β = 72.77 °, γ = 86.52 °
Gd ×2 at 0.7686 0.8607 0.9885
Gd ×2 at 0.2950 0.3190 0.3337
Mo ×2 at 0.7785 0.6105 0.2906
Se ×2 at 0.2957 0.8386 0.2837
Se ×2 at 0.7129 0.3605 0.0076
Se ×2 at 0.8370 0.1413 0.3609
O ×2 at 0.2186 0.4624 0.9157
O ×2 at 0.6772 0.3294 0.3211
O ×2 at 0.3989 0.9987 0.3505
O ×2 at 0.7121 0.6691 0.4506
O ×2 at 0.0461 0.5264 0.2630
O ×2 at 0.4600 0.3116 0.1058
O ×2 at 0.0584 0.7637 0.5358
O ×2 at 0.8087 0.8291 0.2001
O ×2 at 0.8547 0.1643 0.0431
O ×2 at 0.0688 0.1533 0.2337
O ×2 at 0.5592 0.3698 0.6981
O ×2 at 0.5856 0.1017 0.8801
Volume 237.8 Å³ per formula unit, formation energy -874 kcal/mol

Mo3WTe2Se2S4
Space group P3m1 (No. 156), 12 atoms in the conventional cell
Cell: a = 3.269 Å, c = 34.989 Å
Te ×1 at 0.6667 0.3333 0.3387
Te ×1 at 0.6667 0.3333 0.2296
Mo ×1 at 0.6667 0.3333 0.0949
Mo ×1 at 0.6667 0.3333 0.4727
Mo ×1 at 0.0000 0.0000 0.6512
W ×1 at 0.0000 0.0000 0.2841
Se ×1 at 0.6667 0.3333 0.6988
Se ×1 at 0.6667 0.3333 0.6035
S ×1 at 0.0000 0.0000 0.0513
S ×1 at 0.0000 0.0000 0.4291
S ×1 at 0.0000 0.0000 0.1386
S ×1 at 0.0000 0.0000 0.5163
Volume 323.8 Å³ per formula unit, formation energy -174 kcal/mol

HoPdGa
Space group Pnma (No. 62), 12 atoms in the conventional cell
Cell: a = 6.808 Å, b = 4.405 Å, c = 7.561 Å
Ho ×4 at 0.4827 0.2500 0.6981
Ga ×4 at 0.8255 0.2500 0.4246
Pd ×4 at 0.7802 0.7500 0.5979
Volume 56.7 Å³ per formula unit, formation energy -68 kcal/mol